## Relaxed crystal structure (calculated, ±0.03 eV per atom)

BePbF4
Space group Pnma (No. 62), 24 atoms in the conventional cell
Cell: a = 9.016 Å, b = 5.298 Å, c = 7.148 Å
Be ×4 at 0.0677 0.7500 0.2543; neighbours 4 F at 1.53–1.56 Å
Pb ×4 at 0.7269 0.7500 0.7505; neighbours 4 F at 2.28–2.42 Å
F ×4 at 0.6840 0.7500 0.0846; neighbours 1 Be at 1.56 Å, 1 Pb at 2.42 Å
F ×8 at 0.9761 0.5077 0.2631; neighbours 1 Be at 1.53 Å, 1 Pb at 2.28 Å
F ×4 at 0.1658 0.7500 0.0757; neighbours 1 Be at 1.55 Å, 1 Pb at 2.40 Å
Volume 85.4 Å³ per formula unit, formation energy −17.57 eV per formula unit